Crystal structures (calculated, machine-learned potential, ±0.05 eV per atom)

### Mg3Si4
Space group P1 (No. 1), 14 atoms in the conventional cell
Cell: a = 5.205 Å, b = 6.957 Å, c = 8.262 Å, α = 106.64 °, β = 100.28 °, γ = 105.66 °
Mg ×1 at 0.7764 0.5030 0.2731; neighbours 8 Si at 2.69–3.11 Å, 2 Mg at 3.33–3.39 Å
Mg ×1 at 0.0771 0.1723 0.0576; neighbours 5 Si at 2.70–2.91 Å, 4 Mg at 3.17–3.39 Å
Mg ×1 at 0.3045 0.0266 0.3704; neighbours 6 Si at 2.58–2.89 Å, 4 Mg at 3.13–3.35 Å
Mg ×1 at 0.5128 0.1164 0.7735; neighbours 6 Si at 2.75–3.06 Å, 2 Mg at 3.13–3.27 Å
Mg ×1 at 0.3637 0.5297 0.5879; neighbours 7 Si at 2.72–3.12 Å, 1 Mg at 3.35 Å
Mg ×1 at 0.9733 0.6776 0.9635; neighbours 7 Si at 2.63–3.04 Å, 3 Mg at 3.17–3.34 Å
Si ×1 at 0.8005 0.3867 0.5814; neighbours 3 Si at 2.39–2.41 Å, 6 Mg at 2.72–3.06 Å
Si ×1 at 0.1134 0.3260 0.7947; neighbours 2 Si at 2.39–2.44 Å, 5 Mg at 2.70–3.02 Å
Si ×1 at 0.3064 0.6004 0.2605; neighbours 2 Si at 2.41 Å, 6 Mg at 2.69–3.01 Å
Si ×1 at 0.6786 0.8783 0.5005; neighbours 3 Si at 2.36–2.45 Å, 4 Mg at 2.64–2.98 Å
Si ×1 at 0.8505 0.1143 0.3442; neighbours 3 Si at 2.39–2.45 Å, 4 Mg at 2.58–3.03 Å
Si ×1 at 0.9968 0.7684 0.6600; neighbours 2 Si at 2.36–2.41 Å, 5 Mg at 2.77–3.12 Å
Si ×1 at 0.4802 0.6405 0.0155; neighbours 3 Si at 2.41–2.45 Å, 3 Mg at 2.63–2.93 Å
Si ×1 at 0.5126 0.0132 0.0706; neighbours 2 Si at 2.39–2.45 Å, 6 Mg at 2.75–3.11 Å
Volume 132.6 Å³ per formula unit, formation energy 0.65 eV per formula unit

### Fe6OF11
Space group Cm (No. 8), 36 atoms in the conventional cell
Cell: a = 9.227 Å, b = 6.644 Å, c = 7.338 Å, β = 109.41 °
Fe ×2 at 0.8312 0.5000 0.8340; neighbours 6 F at 1.98–2.09 Å
Fe ×2 at 0.1636 0.5000 0.6551; neighbours 5 F at 2.00–2.19 Å, 1 O at 2.04 Å
Fe ×2 at 0.8545 0.5000 0.3320; neighbours 1 O at 1.80 Å, 5 F at 1.99–2.13 Å
Fe ×2 at 0.1606 0.5000 0.1733; neighbours 1 O at 1.93 Å, 5 F at 2.04–2.12 Å
Fe ×2 at 0.5025 0.5000 0.4986; neighbours 6 F at 2.00–2.11 Å
Fe ×2 at 0.4980 0.5000 0.0030; neighbours 6 F at 1.98–2.16 Å
O ×2 at 0.0567 0.5000 0.3624; neighbours 3 Fe at 1.80–2.04 Å
F ×4 at 0.1630 0.8005 0.6756; neighbours 3 Fe at 2.00–2.09 Å
F ×4 at 0.8351 0.7979 0.3315; neighbours 3 Fe at 1.99–2.12 Å
F ×2 at 0.6182 0.5000 0.3089; neighbours 3 Fe at 2.02–2.15 Å
F ×2 at 0.2636 0.5000 0.9671; neighbours 3 Fe at 2.04–2.17 Å
F ×2 at 0.9183 0.5000 0.6204; neighbours 3 Fe at 1.98–2.19 Å
F ×2 at 0.7413 0.5000 0.0482; neighbours 3 Fe at 2.00–2.16 Å
F ×2 at 0.3984 0.5000 0.6982; neighbours 3 Fe at 2.00–2.12 Å
F ×4 at 0.9984 0.7028 0.9923; neighbours 3 Fe at 1.98–2.12 Å
Volume 212.1 Å³ per formula unit, formation energy -42.85 eV per formula unit

### Er3NiGe2
Space group Pnma (No. 62), 24 atoms in the conventional cell
Cell: a = 11.211 Å, b = 4.121 Å, c = 11.034 Å
Er ×4 at 0.0556 0.7500 0.8737; neighbours 1 Ni at 2.79 Å, 5 Ge at 2.93–3.09 Å, 11 Er at 3.68–4.12 Å
Er ×4 at 0.2198 0.7500 0.1987; neighbours 2 Ni at 2.77 Å, 5 Ge at 2.95–3.49 Å, 10 Er at 3.35–4.12 Å
Er ×4 at 0.3791 0.7500 0.9417; neighbours 3 Ni at 2.91–2.95 Å, 5 Ge at 2.94–3.02 Å, 9 Er at 3.35–4.12 Å
Ni ×4 at 0.1286 0.7500 0.6323; neighbours 3 Ge at 2.47 Å, 6 Er at 2.77–2.95 Å
Ge ×4 at 0.4824 0.7500 0.1868; neighbours 2 Ni at 2.48 Å, 7 Er at 2.94 Å
Ge ×4 at 0.3080 0.7500 0.5025; neighbours 1 Ni at 2.47 Å, 8 Er at 2.93–3.49 Å
Volume 127.4 Å³ per formula unit, formation energy -5.34 eV per formula unit

### KNbWO6
Space group Cc (No. 9), 36 atoms in the conventional cell
Cell: a = 10.471 Å, b = 10.196 Å, c = 7.304 Å, β = 133.84 °
K ×4 at 0.6184 0.1653 0.3715; neighbours 6 O at 2.70–3.18 Å
Nb ×4 at 0.0083 0.0010 0.5168; neighbours 6 O at 1.87–2.12 Å
W ×4 at 0.2755 0.2513 0.5256; neighbours 6 O at 1.76–2.25 Å
O ×4 at 0.4781 0.5675 0.7269; neighbours 2 Nb at 1.89–2.04 Å, 2 K at 2.89–2.92 Å
O ×4 at 0.4902 0.1837 0.7387; neighbours 2 W at 1.76–2.25 Å
O ×4 at 0.1695 0.8699 0.0974; neighbours 1 Nb at 1.89 Å, 1 W at 1.96 Å, 1 K at 3.18 Å
O ×4 at 0.8014 0.8710 0.3660; neighbours 1 W at 1.83 Å, 1 Nb at 2.09 Å, 1 K at 2.70 Å
O ×4 at 0.8003 0.8714 0.7327; neighbours 1 W at 1.82 Å, 1 Nb at 2.12 Å, 1 K at 2.73 Å
O ×4 at 0.1718 0.8700 0.7381; neighbours 1 Nb at 1.87 Å, 1 W at 1.99 Å, 1 K at 3.13 Å
Volume 140.6 Å³ per formula unit, formation energy -22.74 eV per formula unit

### LiVF5
Space group P-1 (No. 2), 14 atoms in the conventional cell
Cell: a = 5.393 Å, b = 5.465 Å, c = 7.275 Å, α = 107.98 °, β = 104.30 °, γ = 97.56 °
Li ×2 at 0.3632 0.6536 0.2252; neighbours 4 F at 1.80–1.90 Å
V ×1 at 0.0000 0.0000 0.5000; neighbours 6 F at 1.77–1.92 Å
V ×1 at 0.0000 0.0000 0.0000; neighbours 6 F at 1.77–1.91 Å
F ×2 at 0.7258 0.7364 0.3478; neighbours 1 V at 1.77 Å, 1 Li at 1.87 Å
F ×2 at 0.7777 0.2121 0.5721; neighbours 1 Li at 1.82 Å, 1 V at 1.83 Å
F ×2 at 0.7209 0.1270 0.9287; neighbours 1 V at 1.77 Å, 1 Li at 1.90 Å
F ×2 at 0.0084 0.8865 0.7253; neighbours 2 V at 1.91 Å
F ×2 at 0.7845 0.6810 0.9466; neighbours 1 Li at 1.80 Å, 1 V at 1.83 Å
Volume 96.2 Å³ per formula unit, formation energy -20.90 eV per formula unit

### Co3O2F4
Space group P1 (No. 1), 18 atoms in the conventional cell
Cell: a = 4.540 Å, b = 5.531 Å, c = 7.654 Å, α = 92.77 °, β = 90.05 °, γ = 90.46 °
Co ×1 at 0.5505 0.3253 0.8228; neighbours 2 O at 1.76–1.92 Å, 4 F at 1.98–2.13 Å
Co ×1 at 0.5010 0.0004 0.5000; neighbours 4 F at 2.00–2.04 Å, 2 O at 2.04 Å
Co ×1 at 0.4487 0.6691 0.1820; neighbours 2 O at 1.81–1.86 Å, 4 F at 1.98–2.18 Å
Co ×1 at 0.9886 0.1597 0.1514; neighbours 2 O at 1.93–2.04 Å, 4 F at 1.97–2.07 Å
Co ×1 at 0.9976 0.4986 0.5021; neighbours 2 O at 1.81–1.87 Å, 4 F at 2.03–2.08 Å
Co ×1 at 0.0141 0.8440 0.8555; neighbours 2 O at 1.79–1.95 Å, 4 F at 1.98–2.08 Å
O ×1 at 0.2097 0.8604 0.0594; neighbours 3 Co at 1.79–2.04 Å
O ×1 at 0.2873 0.6933 0.4057; neighbours 3 Co at 1.86–2.05 Å
O ×1 at 0.7125 0.3087 0.5913; neighbours 3 Co at 1.81–2.04 Å
O ×1 at 0.7892 0.1298 0.9281; neighbours 3 Co at 1.76–1.95 Å
F ×1 at 0.1942 0.2035 0.3858; neighbours 3 Co at 2.02 Å
F ×1 at 0.2141 0.5392 0.7413; neighbours 3 Co at 2.05–2.08 Å
F ×1 at 0.3019 0.3683 0.0583; neighbours 3 Co at 1.98–2.13 Å
F ×1 at 0.2893 0.0513 0.7284; neighbours 3 Co at 1.98–2.02 Å
F ×1 at 0.7023 0.9519 0.2680; neighbours 3 Co at 1.97–2.02 Å
F ×1 at 0.7004 0.6295 0.9404; neighbours 3 Co at 1.98–2.18 Å
F ×1 at 0.8103 0.7999 0.6197; neighbours 3 Co at 2.03–2.05 Å
F ×1 at 0.7883 0.4671 0.2596; neighbours 3 Co at 2.02–2.08 Å
Volume 96.0 Å³ per formula unit, formation energy -15.94 eV per formula unit

### Ca8Fe3N8
Space group C2/m (No. 12), 38 atoms in the conventional cell
Cell: a = 17.789 Å, b = 4.956 Å, c = 7.116 Å, β = 106.26 °
Ca ×4 at 0.0311 0.0000 0.7550; neighbours 5 N at 2.48–2.59 Å
Ca ×4 at 0.3323 0.0000 0.0301; neighbours 5 N at 2.45–2.63 Å
Ca ×4 at 0.4082 0.0000 0.5330; neighbours 5 N at 2.36–2.68 Å
Ca ×4 at 0.3024 0.5000 0.6920; neighbours 5 N at 2.45–2.60 Å
Fe ×2 at 0.0000 0.5000 0.0000; neighbours 2 N at 1.85 Å
Fe ×4 at 0.1888 0.0000 0.7064; neighbours 3 N at 1.75–1.78 Å
N ×4 at 0.1040 0.0000 0.5028; neighbours 1 Fe at 1.78 Å, 5 Ca at 2.45–2.58 Å
N ×4 at 0.1786 0.0000 0.9435; neighbours 1 Fe at 1.75 Å, 5 Ca at 2.50–2.63 Å
N ×4 at 0.2826 0.0000 0.6701; neighbours 1 Fe at 1.76 Å, 5 Ca at 2.46–2.68 Å
N ×4 at 0.0310 0.5000 0.7720; neighbours 1 Fe at 1.85 Å, 5 Ca at 2.36–2.68 Å
Volume 301.1 Å³ per formula unit, formation energy -14.24 eV per formula unit

### Os4C15P2O13F6
Space group C2/c (No. 15), 320 atoms in the conventional cell
Cell: a = 17.949 Å, b = 9.686 Å, c = 29.097 Å, β = 96.73 °
P ×8 at 0.1477 0.6461 0.3494; neighbours 1 C at 1.89 Å, 3 Os at 2.39–2.41 Å
P ×8 at 0.2732 0.9547 0.0842; neighbours 1 C at 1.90 Å, 3 Os at 2.34–2.41 Å
Os ×8 at 0.2132 0.5603 0.8327; neighbours 3 C at 1.93 Å, 2 P at 2.40 Å, 2 Os at 2.90–2.96 Å
Os ×8 at 0.2304 0.1672 0.1085; neighbours 3 C at 1.90–1.94 Å, 2 P at 2.34–2.39 Å, 1 Os at 2.90 Å
Os ×8 at 0.3909 0.1497 0.6014; neighbours 3 C at 1.89–1.93 Å, 1 P at 2.34 Å, 2 Os at 2.94–2.96 Å
Os ×8 at 0.4672 0.8824 0.6164; neighbours 4 C at 1.94–1.96 Å, 1 P at 2.41 Å, 1 Os at 2.94 Å
C ×8 at 0.1953 0.8474 0.0522; neighbours 3 F at 1.34 Å, 1 P at 1.90 Å
C ×8 at 0.1356 0.6507 0.7921; neighbours 1 O at 1.14 Å, 1 Os at 1.93 Å
C ×8 at 0.3682 0.7231 0.6988; neighbours 3 F at 1.34 Å, 1 P at 1.89 Å
C ×8 at 0.2465 0.7014 0.5622; neighbours 1 O at 1.14 Å, 1 Os at 1.90 Å
C ×8 at 0.1507 0.1680 0.4009; neighbours 1 O at 1.14 Å, 1 Os at 1.92 Å
C ×8 at 0.1987 0.6974 0.6512; neighbours 1 O at 1.14 Å, 1 Os at 1.94 Å
C ×8 at 0.0538 0.5469 0.0893; neighbours 1 O at 1.14 Å, 1 Os at 1.95 Å
C ×8 at 0.4787 0.7821 0.1389; neighbours 1 O at 1.14 Å, 1 Os at 1.93 Å
C ×8 at 0.0010 0.1938 0.6278; neighbours 1 O at 1.14 Å, 1 Os at 1.94 Å
C ×8 at 0.2326 0.0258 0.2131; neighbours 1 O at 1.14 Å, 1 Os at 1.93 Å
C ×8 at 0.4858 0.9432 0.8226; neighbours 1 O at 1.13 Å, 1 Os at 1.96 Å
C ×8 at 0.4151 0.1568 0.0548; neighbours 1 O at 1.14 Å, 1 Os at 1.96 Å
C ×8 at 0.4317 0.1629 0.5445; neighbours 1 O at 1.15 Å, 1 Os at 1.89 Å
C ×8 at 0.3725 0.6344 0.4179; neighbours 1 O at 1.14 Å, 1 Os at 1.94 Å
C ×8 at 0.2798 0.7178 0.8356; neighbours 1 O at 1.14 Å, 1 Os at 1.93 Å
O ×8 at 0.2572 0.3738 0.0335; neighbours 1 C at 1.14 Å
O ×8 at 0.1696 0.9444 0.9007; neighbours 1 C at 1.14 Å
O ×8 at 0.0439 0.5242 0.2123; neighbours 1 C at 1.13 Å
O ×8 at 0.1793 0.6179 0.6762; neighbours 1 C at 1.14 Å
O ×8 at 0.0905 0.2948 0.2677; neighbours 1 C at 1.14 Å
O ×8 at 0.3871 0.8193 0.5186; neighbours 1 C at 1.14 Å
O ×8 at 0.4547 0.8297 0.0095; neighbours 1 C at 1.15 Å
O ×8 at 0.0200 0.9170 0.1350; neighbours 1 C at 1.14 Å
O ×8 at 0.0671 0.8791 0.5655; neighbours 1 C at 1.14 Å
O ×8 at 0.3958 0.0000 0.4254; neighbours 1 C at 1.14 Å
O ×8 at 0.4699 0.7380 0.3389; neighbours 1 C at 1.14 Å
O ×8 at 0.2993 0.4261 0.7591; neighbours 1 C at 1.14 Å
O ×8 at 0.3198 0.1900 0.3368; neighbours 1 C at 1.14 Å
F ×8 at 0.2159 0.2825 0.5448; neighbours 1 C at 1.34 Å
F ×8 at 0.3660 0.6598 0.9255; neighbours 1 C at 1.34 Å
F ×8 at 0.0657 0.7573 0.2754; neighbours 1 C at 1.34 Å
F ×8 at 0.3265 0.4038 0.4892; neighbours 1 C at 1.34 Å
F ×8 at 0.3156 0.2729 0.2280; neighbours 1 C at 1.34 Å
F ×8 at 0.3691 0.4060 0.1822; neighbours 1 C at 1.34 Å
Volume 628.0 Å³ per formula unit, formation energy -36.09 eV per formula unit